Relaxed crystal structure (computed, ±0.03 eV/atom)

### RuC4O4
Space group Ibam (No. 72), 36 atoms in the conventional cell
Cell: a = 6.815 Å, b = 13.983 Å, c = 5.734 Å
Ru ×4 at 0.5000 0.0000 0.5000; neighbours 4 C at 1.94 Å, 2 Ru at 2.87 Å
C ×8 at 0.1223 0.6257 0.5000; neighbours 1 O at 1.14 Å, 1 Ru at 1.95 Å
C ×8 at 0.7434 0.5602 0.5000; neighbours 1 O at 1.14 Å, 1 Ru at 1.94 Å
O ×8 at 0.3057 0.8007 0.0000; neighbours 1 C at 1.14 Å
O ×8 at 0.9072 0.9042 0.0000; neighbours 1 C at 1.14 Å
Volume 136.6 Å³ per formula unit, formation energy -0.739 eV/atom

* * *

Relaxed crystal structures (±5 kJ/mol per atom)

Dy2Ni5Ga5
Space group Pm (No. 6), 36 atoms in the conventional cell
Cell: a = 8.759 Å, b = 4.042 Å, c = 15.387 Å, β = 90.49 °
Dy ×1 at 0.0007 0.0000 0.6640; neighbours 8 Ni at 2.98–3.11 Å, 10 Ga at 3.08–3.33 Å, 2 Dy at 4.04 Å
Dy ×1 at 0.5054 0.0000 0.1659; neighbours 7 Ni at 2.97–3.11 Å, 11 Ga at 3.08–3.34 Å, 2 Dy at 4.04 Å
Dy ×1 at 0.5001 0.0000 0.8297; neighbours 8 Ni at 2.96–3.12 Å, 10 Ga at 3.07–3.30 Å, 2 Dy at 4.04 Å
Dy ×1 at 0.0073 0.0000 0.3359; neighbours 7 Ni at 2.99–3.10 Å, 11 Ga at 3.10–3.35 Å, 2 Dy at 4.04 Å
Dy ×1 at 0.9846 0.5000 0.9983; neighbours 8 Ni at 2.78–3.22 Å, 10 Ga at 3.15–3.39 Å, 2 Dy at 4.04 Å
Dy ×1 at 0.4979 0.5000 0.5065; neighbours 10 Ni at 2.78–3.26 Å, 8 Ga at 3.09–3.39 Å, 2 Dy at 4.04 Å
Ga ×1 at 0.0180 0.5000 0.4978; neighbours 6 Ni at 2.37–2.61 Å, 2 Ga at 2.90 Å, 4 Dy at 3.21–3.26 Å
Ga ×1 at 0.5120 0.5000 0.9991; neighbours 6 Ni at 2.38–2.60 Å, 2 Ga at 2.78 Å, 4 Dy at 3.27–3.30 Å
Ga ×1 at 0.7435 0.5000 0.7390; neighbours 6 Ni at 2.37–2.61 Å, 2 Ga at 2.90 Å, 4 Dy at 3.25 Å
Ga ×1 at 0.2554 0.5000 0.2462; neighbours 4 Ni at 2.42–2.44 Å, 4 Ga at 2.70–2.87 Å, 4 Dy at 3.23–3.28 Å
Ga ×1 at 0.2424 0.5000 0.7550; neighbours 4 Ni at 2.40–2.42 Å, 4 Ga at 2.69–2.92 Å, 4 Dy at 3.23 Å
Ga ×1 at 0.7552 0.5000 0.2550; neighbours 4 Ni at 2.41–2.44 Å, 4 Ga at 2.69–2.86 Å, 4 Dy at 3.23–3.27 Å
Ga ×1 at 0.1480 0.0000 0.1462; neighbours 4 Ni at 2.47 Å, 4 Ga at 2.59–2.70 Å, 4 Dy at 3.14–3.36 Å
Ga ×1 at 0.1413 0.0000 0.8541; neighbours 4 Ni at 2.49 Å, 4 Ga at 2.59–2.69 Å, 4 Dy at 3.16–3.31 Å
Ga ×1 at 0.6518 0.0000 0.3540; neighbours 4 Ni at 2.47 Å, 4 Ga at 2.58–2.69 Å, 4 Dy at 3.13–3.39 Å
Ga ×1 at 0.7813 0.0000 0.5061; neighbours 5 Ni at 2.38–2.48 Å, 3 Ga at 2.59–2.90 Å, 4 Dy at 3.08–3.30 Å
Ga ×1 at 0.2948 0.0000 0.9994; neighbours 4 Ni at 2.44 Å, 4 Ga at 2.60–2.78 Å, 4 Dy at 3.14–3.39 Å
Ga ×1 at 0.8462 0.0000 0.8613; neighbours 5 Ni at 2.38–2.49 Å, 3 Ga at 2.59–2.90 Å, 4 Dy at 3.07–3.33 Å
Ga ×1 at 0.3577 0.0000 0.3657; neighbours 5 Ni at 2.38–2.49 Å, 3 Ga at 2.58–2.87 Å, 4 Dy at 3.10–3.34 Å
Ga ×1 at 0.3629 0.0000 0.6367; neighbours 6 Ni at 2.42–2.49 Å, 2 Ga at 2.92 Å, 4 Dy at 3.09–3.20 Å
Ga ×1 at 0.8527 0.0000 0.1357; neighbours 5 Ni at 2.39–2.50 Å, 3 Ga at 2.59–2.86 Å, 4 Dy at 3.08–3.35 Å
Ni ×1 at 0.9881 0.5000 0.8147; neighbours 6 Ga at 2.42–2.50 Å, 2 Ni at 2.70–2.90 Å, 3 Dy at 2.82–3.08 Å
Ni ×1 at 0.5013 0.5000 0.3191; neighbours 6 Ga at 2.42–2.49 Å, 2 Ni at 2.71–2.83 Å, 3 Dy at 2.88–3.11 Å
Ni ×1 at 0.2245 0.5000 0.5989; neighbours 4 Ga at 2.37–2.42 Å, 4 Ni at 2.53–3.01 Å, 3 Dy at 2.80–2.99 Å
Ni ×1 at 0.7222 0.5000 0.0985; neighbours 4 Ga at 2.38–2.42 Å, 4 Ni at 2.55–3.09 Å, 3 Dy at 2.78–2.97 Å
Ni ×1 at 0.7881 0.5000 0.5875; neighbours 4 Ga at 2.37–2.45 Å, 4 Ni at 2.54–3.05 Å, 3 Dy at 2.82–2.98 Å
Ni ×1 at 0.2761 0.5000 0.0881; neighbours 6 Ga at 2.44–2.49 Å, 2 Ni at 2.72–2.84 Å, 3 Dy at 2.89–3.08 Å
Ni ×1 at 0.4881 0.5000 0.6872; neighbours 4 Ga at 2.37–2.42 Å, 4 Ni at 2.53–3.05 Å, 3 Dy at 2.78–2.98 Å
Ni ×1 at 0.9990 0.5000 0.1829; neighbours 6 Ga at 2.41–2.50 Å, 2 Ni at 2.74–2.84 Å, 3 Dy at 2.84–3.10 Å
Ni ×1 at 0.7174 0.5000 0.8978; neighbours 4 Ga at 2.38–2.46 Å, 4 Ni at 2.55–3.09 Å, 3 Dy at 2.79–2.96 Å
Ni ×1 at 0.2300 0.5000 0.4030; neighbours 4 Ga at 2.37–2.43 Å, 4 Ni at 2.53–3.01 Å, 3 Dy at 2.82–2.99 Å
Ni ×1 at 0.2742 0.5000 0.9113; neighbours 6 Ga at 2.42–2.49 Å, 2 Ni at 2.72–2.90 Å, 3 Dy at 2.88–3.10 Å
Ni ×1 at 0.7802 0.5000 0.4130; neighbours 6 Ga at 2.44–2.48 Å, 2 Ni at 2.69–2.83 Å, 3 Dy at 2.87–3.08 Å
Ni ×1 at 0.2060 0.0000 0.5010; neighbours 4 Ga at 2.48–2.61 Å, 4 Ni at 2.53 Å, 4 Dy at 3.07–3.26 Å
Ni ×1 at 0.6990 0.0000 0.9987; neighbours 4 Ga at 2.49–2.60 Å, 4 Ni at 2.55 Å, 4 Dy at 3.09–3.22 Å
Ni ×1 at 0.6468 0.0000 0.6468; neighbours 4 Ga at 2.47–2.61 Å, 4 Ni at 2.53 Å, 4 Dy at 3.10–3.23 Å
Volume 181.6 Å³ per formula unit, formation energy -721 kJ/mol

HTeO3
Space group Pc (No. 7), 40 atoms in the conventional cell
Cell: a = 4.764 Å, b = 8.149 Å, c = 11.467 Å, β = 93.25 °
Te ×2 at 0.0181 0.3047 0.6072; neighbours 6 O at 1.86–1.95 Å
Te ×2 at 0.4970 0.2311 0.3769; neighbours 6 O at 1.83–1.96 Å
Te ×2 at 0.1748 0.3794 0.9288; neighbours 3 O at 1.87–1.94 Å
Te ×2 at 0.6246 0.0751 0.0721; neighbours 5 O at 1.92–2.44 Å
H ×2 at 0.7708 0.5383 0.7050; neighbours 1 O at 0.99 Å
H ×2 at 0.0607 0.0755 0.3337; neighbours 1 O at 0.97 Å
H ×2 at 0.0693 0.1669 0.1520; neighbours 1 O at 0.99 Å
H ×2 at 0.4697 0.3225 0.7219; neighbours 1 O at 1.00 Å
O ×2 at 0.2051 0.5056 0.5769; neighbours 2 Te at 1.91–1.94 Å
O ×2 at 0.6962 0.0321 0.4237; neighbours 2 Te at 1.94–1.96 Å
O ×2 at 0.7728 0.3563 0.4725; neighbours 2 Te at 1.93–1.95 Å
O ×2 at 0.2762 0.1850 0.5123; neighbours 2 Te at 1.95 Å
O ×2 at 0.7789 0.4173 0.7099; neighbours 1 H at 0.99 Å, 1 Te at 1.92 Å
O ×2 at 0.2177 0.1076 0.2879; neighbours 1 H at 0.97 Å, 1 Te at 1.92 Å
O ×2 at 0.3053 0.4340 0.3468; neighbours 2 Te at 1.91 Å
O ×2 at 0.8328 0.1166 0.6525; neighbours 2 Te at 1.86–2.04 Å
O ×2 at 0.5224 0.2820 0.9674; neighbours 2 Te at 1.87–2.11 Å
O ×2 at 0.9938 0.1684 0.0696; neighbours 1 H at 0.99 Å, 1 Te at 1.92 Å
O ×2 at 0.2857 0.2710 0.7367; neighbours 1 H at 1.00 Å, 1 Te at 1.92 Å
O ×2 at 0.6885 0.2513 0.2434; neighbours 2 Te at 1.83–2.44 Å
Volume 55.6 Å³ per formula unit, formation energy -515 kJ/mol

Mg6VAl
Space group Amm2 (No. 38), 16 atoms in the conventional cell
Cell: a = 4.894 Å, b = 6.179 Å, c = 10.725 Å
Mg ×4 at 0.5000 0.2580 0.0855; neighbours 2 Al at 2.93–3.26 Å, 8 Mg at 2.99–3.19 Å, 2 V at 3.02 Å
Mg ×2 at 0.5000 0.0000 0.3318; neighbours 10 Mg at 3.02–3.10 Å, 2 Al at 3.09 Å
Mg ×4 at 0.0000 0.7461 0.4174; neighbours 2 V at 3.01–3.18 Å, 8 Mg at 3.04–3.14 Å, 2 Al at 3.06 Å
Mg ×2 at 0.0000 0.0000 0.1670; neighbours 10 Mg at 3.02–3.11 Å, 2 V at 3.09 Å
Al ×2 at 0.5000 0.5000 0.3207; neighbours 2 V at 2.90 Å, 10 Mg at 2.93–3.26 Å
V ×2 at 0.0000 0.5000 0.1750; neighbours 2 Al at 2.90 Å, 10 Mg at 3.01–3.18 Å
Volume 162.2 Å³ per formula unit, formation energy 99 kJ/mol

Li2TiV2O6
Space group C2 (No. 5), 22 atoms in the conventional cell
Cell: a = 12.637 Å, b = 2.941 Å, c = 5.928 Å, β = 103.35 °
Li ×4 at 0.6660 0.3284 0.3237; neighbours 6 O at 2.06–2.26 Å
Ti ×2 at 0.5000 0.8314 0.5000; neighbours 6 O at 1.95 Å
V ×4 at 0.3382 0.3378 0.1503; neighbours 6 O at 1.97–2.08 Å
O ×4 at 0.3420 0.8417 0.3979; neighbours 1 Ti at 1.95 Å, 2 V at 2.06–2.08 Å, 3 Li at 2.17–2.26 Å
O ×4 at 0.5004 0.3331 0.7178; neighbours 2 Ti at 1.95 Å, 1 V at 2.01 Å, 1 Li at 2.06 Å
O ×4 at 0.6777 0.8262 0.0841; neighbours 3 V at 1.97–2.03 Å, 2 Li at 2.07 Å
Volume 107.2 Å³ per formula unit, formation energy -2856 kJ/mol

SrEuTiSnO6
Space group F-43m (No. 216), 40 atoms in the conventional cell
Cell: a = 7.921 Å
Sr ×4 at 0.7500 0.7500 0.7500; neighbours 12 O at 2.80 Å
Eu ×4 at 0.7500 0.7500 0.2500; neighbours 12 O at 2.80 Å
Ti ×4 at 0.0000 0.5000 0.5000; neighbours 6 O at 1.94 Å
Sn ×4 at 0.5000 0.0000 0.0000; neighbours 6 O at 2.02 Å
O ×24 at 0.2447 0.5000 0.5000; neighbours 1 Ti at 1.94 Å, 1 Sn at 2.02 Å, 2 Eu at 2.80 Å, 2 Sr at 2.80 Å
Volume 124.2 Å³ per formula unit, formation energy -2910 kJ/mol

Li4Fe5SnO12
Space group C2 (No. 5), 44 atoms in the conventional cell
Cell: a = 5.158 Å, b = 8.908 Å, c = 10.018 Å, β = 94.53 °
Li ×4 at 0.1231 0.2756 0.2540; neighbours 4 O at 1.95–2.16 Å
Li ×4 at 0.1285 0.6340 0.2621; neighbours 5 O at 2.05–2.26 Å
Fe ×2 at 0.0000 0.1528 0.5000; neighbours 6 O at 1.87–2.12 Å
Fe ×2 at 0.0000 0.7002 0.0000; neighbours 6 O at 1.99–2.06 Å
Fe ×2 at 0.0000 0.3698 0.0000; neighbours 6 O at 1.98–2.07 Å
Fe ×2 at 0.0000 0.8203 0.5000; neighbours 6 O at 1.97–2.09 Å
Fe ×2 at 0.0000 0.4913 0.5000; neighbours 6 O at 1.98–2.09 Å
Sn ×2 at 0.0000 0.0311 0.0000; neighbours 6 O at 2.05 Å
O ×4 at 0.1475 0.1991 0.8881; neighbours 2 Li at 2.03–2.05 Å, 1 Sn at 2.05 Å, 2 Fe at 2.06 Å
O ×4 at 0.1628 0.3058 0.6026; neighbours 3 Fe at 1.87–2.09 Å, 2 Li at 2.16–2.26 Å
O ×4 at 0.1670 0.6602 0.6113; neighbours 2 Li at 1.95–2.07 Å, 3 Fe at 1.97–2.12 Å
O ×4 at 0.3191 0.4975 0.4020; neighbours 3 Fe at 1.90–2.05 Å, 1 Li at 2.05 Å
O ×4 at 0.6589 0.3600 0.8940; neighbours 2 Fe at 1.98 Å, 1 Sn at 2.06 Å, 1 Li at 2.07 Å
O ×4 at 0.1406 0.5353 0.8930; neighbours 2 Fe at 1.99 Å, 1 Sn at 2.07 Å, 1 Li at 2.18 Å
Volume 229.5 Å³ per formula unit, formation energy -3798 kJ/mol

Bi4B3O12
Space group Cc (No. 9), 76 atoms in the conventional cell
Cell: a = 9.587 Å, b = 12.994 Å, c = 8.079 Å, β = 120.00 °
Bi ×4 at 0.0556 0.5052 0.4252; neighbours 7 O at 2.13–2.53 Å
Bi ×4 at 0.7503 0.3276 0.5781; neighbours 6 O at 2.13–2.59 Å
Bi ×4 at 0.9749 0.9276 0.0646; neighbours 8 O at 2.17–2.91 Å
Bi ×4 at 0.8896 0.7464 0.6348; neighbours 6 O at 2.08–2.14 Å
B ×4 at 0.2264 0.3701 0.2550; neighbours 4 O at 1.43–1.50 Å
B ×4 at 0.6803 0.4274 0.8598; neighbours 4 O at 1.44–1.53 Å
B ×4 at 0.0729 0.6865 0.1195; neighbours 4 O at 1.42–1.55 Å
O ×4 at 0.0515 0.8691 0.6867; neighbours 1 B at 1.53 Å, 3 Bi at 2.12–2.79 Å
O ×4 at 0.2477 0.4487 0.3891; neighbours 1 B at 1.43 Å, 2 Bi at 2.13–2.50 Å
O ×4 at 0.0530 0.6495 0.6125; neighbours 1 B at 1.50 Å, 2 Bi at 2.09–2.42 Å
O ×4 at 0.8121 0.7765 0.3454; neighbours 1 B at 1.44 Å, 2 Bi at 2.11–2.36 Å
O ×4 at 0.7305 0.3772 0.0402; neighbours 1 B at 1.44 Å, 2 Bi at 2.08–2.64 Å
O ×4 at 0.2750 0.4091 0.1182; neighbours 1 B at 1.49 Å, 2 Bi at 2.18–2.19 Å
O ×4 at 0.0145 0.7716 0.1766; neighbours 1 B at 1.42 Å, 2 Bi at 2.17–2.59 Å
O ×4 at 0.2494 0.6714 0.2189; neighbours 1 B at 1.48 Å, 2 Bi at 2.08–2.84 Å
O ×4 at 0.7989 0.4391 0.7938; neighbours 1 B at 1.48 Å, 2 Bi at 2.13–2.26 Å
O ×4 at 0.9977 0.4100 0.6580; neighbours 1 B at 1.55 Å, 3 Bi at 2.23–2.53 Å
O ×4 at 0.6172 0.4704 0.3643; neighbours 1 B at 1.47 Å, 3 Bi at 2.17–2.91 Å
O ×4 at 0.0024 0.6745 0.9093; neighbours 1 B at 1.49 Å, 2 Bi at 2.14–2.38 Å
Volume 217.9 Å³ per formula unit, formation energy -2943 kJ/mol

KLaFeWO6
Space group F-43m (No. 216), 40 atoms in the conventional cell
Cell: a = 7.887 Å
K ×4 at 0.7500 0.2500 0.2500; neighbours 12 O at 2.79 Å
La ×4 at 0.7500 0.2500 0.7500; neighbours 12 O at 2.79 Å
Fe ×4 at 0.0000 0.5000 0.0000; neighbours 6 O at 2.03 Å
W ×4 at 0.0000 0.0000 0.0000; neighbours 6 O at 1.91 Å
O ×24 at 0.7578 0.0000 0.0000; neighbours 1 W at 1.91 Å, 1 Fe at 2.03 Å, 2 K at 2.79 Å, 2 La at 2.79 Å
Volume 122.7 Å³ per formula unit, formation energy -2420 kJ/mol